# Relaxed crystal structure (calculated, machine-learned potential, ±0.7 kcal/mol per atom)

ZnCu2GeSe2S2
Space group Pmn2_1 (No. 31), 16 atoms in the conventional cell
Cell: a = 7.656 Å, b = 6.645 Å, c = 6.294 Å
Zn ×2 at 0.5000 0.1451 0.0086
Cu ×4 at 0.2517 0.3108 0.4973
Ge ×2 at 0.5000 0.8361 0.5053
Se ×4 at 0.2469 0.3380 0.8784
S ×2 at 0.5000 0.8234 0.8616
S ×2 at 0.5000 0.1507 0.3822
Volume 160.1 Å³ per formula unit, formation energy -105 kcal/mol

---

# Relaxed crystal structures (±5 kJ/mol per atom)

### B10H13
Space group P2_1/c (No. 14), 184 atoms in the conventional cell
Cell: a = 7.068 Å, b = 15.284 Å, c = 15.928 Å, β = 115.63 °
B ×4 at 0.2847 0.9196 0.6577
B ×4 at 0.1803 0.9592 0.7345
B ×4 at 0.1711 0.0257 0.6417
B ×4 at 0.3724 0.0048 0.6063
B ×4 at 0.4283 0.9057 0.7784
B ×4 at 0.3780 0.9943 0.8381
B ×4 at 0.2429 0.0730 0.7510
B ×4 at 0.3710 0.1025 0.6670
B ×4 at 0.6069 0.0479 0.6856
B ×4 at 0.5547 0.9356 0.6943
B ×4 at 0.3283 0.7326 0.6012
B ×4 at 0.1243 0.7261 0.6375
B ×4 at 0.1567 0.6413 0.5691
B ×4 at 0.2763 0.6746 0.4968
B ×4 at 0.1822 0.8267 0.5960
B ×4 at 0.9202 0.7933 0.5698
B ×4 at 0.9050 0.6800 0.5417
B ×4 at 0.0061 0.6454 0.4490
B ×4 at 0.0994 0.7315 0.4021
B ×4 at 0.2785 0.7908 0.4998
H ×4 at 0.0257 0.9281 0.7331
H ×4 at 0.0035 0.0468 0.5842
H ×4 at 0.3353 0.0022 0.5264
H ×4 at 0.4696 0.8360 0.8147
H ×4 at 0.5547 0.9606 0.8412
H ×4 at 0.3903 0.9937 0.9143
H ×4 at 0.1438 0.1283 0.7656
H ×4 at 0.4275 0.0750 0.8223
H ×4 at 0.3427 0.1746 0.6362
H ×4 at 0.5575 0.1051 0.7367
H ×4 at 0.7491 0.0774 0.6747
H ×4 at 0.6650 0.8823 0.6848
H ×4 at 0.6840 0.9910 0.7555
H ×4 at 0.1637 0.7131 0.7165
H ×4 at 0.5047 0.7351 0.6589
H ×4 at 0.1895 0.5692 0.6004
H ×4 at 0.4089 0.6316 0.4912
H ×4 at 0.9986 0.8486 0.5284
H ×4 at 0.7981 0.8326 0.5874
H ×4 at 0.7712 0.6365 0.5460
H ×4 at 0.8104 0.7484 0.4917
H ×4 at 0.9301 0.5826 0.4033
H ×4 at 0.9099 0.7125 0.3970
H ×4 at 0.0819 0.7362 0.3251
H ×4 at 0.4016 0.8378 0.4908
H ×4 at 0.0952 0.8123 0.4326
Volume 193.9 Å³ per formula unit, formation energy -138 kJ/mol

### LaSc3B4O12
Space group R32 (No. 155), 60 atoms in the conventional cell
Cell: a = 9.505 Å, c = 8.445 Å
La ×3 at 0.6667 0.3333 0.3333
Sc ×9 at 0.1609 0.8276 0.3333
B ×9 at 0.4904 0.0000 0.5000
B ×3 at 0.0000 0.0000 0.5000
O ×18 at 0.1922 0.0132 0.1859
O ×9 at 0.8546 0.8546 0.5000
O ×9 at 0.0000 0.6356 0.5000
Volume 220.3 Å³ per formula unit, formation energy -6371 kJ/mol